Relaxed crystal structures (calculated, machine-learned potential, ±1.5 kcal/mol per atom)

ThCoAl
Space group P-62m (No. 189), 9 atoms in the conventional cell
Cell: a = 7.031 Å, c = 4.002 Å
Th ×3 at 0.5798 0.0000 0.5000; neighbours 6 Co at 2.90–4.08 Å, 6 Al at 3.18–3.25 Å, 8 Th at 3.65–5.12 Å
Al ×3 at 0.2274 0.0000 0.0000; neighbours 4 Co at 2.56–2.79 Å, 2 Al at 2.77 Å, 6 Th at 3.18–3.25 Å
Co ×2 at 0.3333 0.6667 0.0000; neighbours 3 Al at 2.79 Å, 6 Th at 2.90 Å
Co ×1 at 0.0000 0.0000 0.5000; neighbours 6 Al at 2.56 Å, 6 Th at 2.95–4.08 Å
Volume 57.1 Å³ per formula unit, formation energy −35 kcal/mol

ThCo3Al2
Space group Cmmm (No. 65), 12 atoms in the conventional cell
Cell: a = 5.269 Å, b = 8.547 Å, c = 4.115 Å
Th ×2 at 0.5000 0.0000 0.5000; neighbours 10 Co at 2.93–3.34 Å, 8 Al at 3.25 Å, 6 Th at 4.11–5.02 Å
Al ×4 at 0.7500 0.7500 0.0000; neighbours 6 Co at 2.51–2.57 Å, 2 Al at 2.63 Å, 4 Th at 3.25 Å
Co ×4 at 0.5000 0.3428 0.5000; neighbours 5 Co at 2.46–3.08 Å, 4 Al at 2.57 Å, 3 Th at 2.93–2.96 Å
Co ×2 at 0.5000 0.5000 0.0000; neighbours 4 Co at 2.46 Å, 4 Al at 2.51 Å, 4 Th at 3.34 Å
Volume 92.7 Å³ per formula unit, formation energy −55 kcal/mol

Ti2CoAl
Space group F-43m (No. 216), 16 atoms in the conventional cell
Cell: a = 6.139 Å
Ti ×4 at 0.5000 0.0000 0.5000; neighbours 4 Al at 2.66 Å, 4 Ti at 2.66 Å, 6 Co at 3.07 Å
Ti ×4 at 0.2500 0.7500 0.7500; neighbours 4 Co at 2.66 Å, 4 Ti at 2.66 Å, 6 Al at 3.07 Å
Al ×4 at 0.7500 0.2500 0.2500; neighbours 4 Co at 2.66 Å, 10 Ti at 2.66–3.07 Å
Co ×4 at 0.0000 0.0000 0.5000; neighbours 10 Ti at 2.66–3.07 Å, 4 Al at 2.66 Å
Volume 57.8 Å³ per formula unit, formation energy −22 kcal/mol

Ti6Co7Al16
Space group Fm-3m (No. 225), 116 atoms in the conventional cell
Cell: a = 11.741 Å
Ti ×24 at 0.0000 0.5000 0.1898; neighbours 8 Al at 2.69–2.99 Å, 5 Co at 3.02–3.64 Å, 4 Ti at 3.15 Å
Al ×32 at 0.1190 0.1190 0.8810; neighbours 4 Co at 2.42–2.59 Å, 6 Al at 2.68–2.79 Å, 3 Ti at 2.99 Å
Al ×32 at 0.8396 0.3396 0.1604; neighbours 3 Co at 2.40 Å, 6 Al at 2.68–2.98 Å, 3 Ti at 2.69 Å
Co ×4 at 0.5000 0.5000 0.0000; neighbours 8 Al at 2.42 Å, 6 Ti at 3.64 Å
Co ×24 at 0.7500 0.7500 0.0000; neighbours 8 Al at 2.40–2.59 Å, 4 Ti at 3.02 Å
Volume 404.7 Å³ per formula unit, formation energy −336 kcal/mol

Ti13Co8Al9
Space group R3m (No. 160), 90 atoms in the conventional cell
Cell: a = 8.452 Å, c = 20.784 Å
Ti ×9 at 0.7209 0.8604 0.0702; neighbours 6 Co at 2.43–3.47 Å, 4 Al at 2.74–2.87 Å, 8 Ti at 2.74–3.54 Å
Ti ×9 at 0.9198 0.4599 0.2617; neighbours 6 Co at 2.46–3.62 Å, 5 Al at 2.76–3.07 Å, 7 Ti at 2.86–3.54 Å
Ti ×3 at 0.3333 0.6667 0.0463; neighbours 4 Co at 2.50–2.61 Å, 6 Al at 2.69–2.87 Å, 3 Ti at 2.88 Å
Ti ×9 at 0.1730 0.3461 0.2078; neighbours 4 Co at 2.50–2.62 Å, 6 Al at 2.72–2.87 Å, 3 Ti at 2.90–2.97 Å
Ti ×9 at 0.7896 0.5791 0.0526; neighbours 4 Co at 2.45–3.23 Å, 5 Ti at 2.74–3.12 Å, 4 Al at 2.76–2.89 Å
Al ×3 at 0.0000 0.0000 0.1579; neighbours 4 Co at 2.42–3.15 Å, 6 Ti at 2.74 Å
Al ×9 at 0.8805 0.7610 0.2812; neighbours 3 Co at 2.43 Å, 6 Ti at 2.69–2.76 Å
Al ×3 at 0.3333 0.6667 0.2854; neighbours 4 Co at 2.47–2.65 Å, 9 Ti at 2.76–3.07 Å
Al ×9 at 0.4915 0.9831 0.1275; neighbours 4 Co at 2.45–2.66 Å, 1 Al at 2.66 Å, 8 Ti at 2.76–2.88 Å
Al ×3 at 0.6667 0.3333 0.1613; neighbours 3 Co at 2.47 Å, 3 Al at 2.66 Å, 6 Ti at 2.79–2.89 Å
Co ×9 at 0.3294 0.1647 0.1685; neighbours 5 Al at 2.42–2.66 Å, 7 Ti at 2.50–3.04 Å
Co ×9 at 0.0014 0.5007 0.0005; neighbours 4 Al at 2.43–2.65 Å, 8 Ti at 2.45–3.16 Å
Co ×3 at 0.3333 0.6667 0.1666; neighbours 4 Al at 2.45 Å, 10 Ti at 2.50–3.62 Å
Co ×3 at 0.0000 0.0000 0.0064; neighbours 9 Ti at 2.43–3.23 Å, 1 Al at 3.15 Å
Volume 428.6 Å³ per formula unit, formation energy −348 kcal/mol

TiCo2Al
Space group P4/mmm (No. 123), 4 atoms in the conventional cell
Cell: a = 2.955 Å, c = 5.704 Å
Ti ×1 at 0.0000 0.0000 0.5000; neighbours 8 Co at 2.53 Å, 2 Al at 2.85 Å, 4 Ti at 2.95 Å
Al ×1 at 0.0000 0.0000 0.0000; neighbours 8 Co at 2.53 Å, 2 Ti at 2.85 Å, 4 Al at 2.95 Å
Co ×2 at 0.5000 0.5000 0.2498; neighbours 4 Al at 2.53 Å, 4 Ti at 2.53 Å, 6 Co at 2.85–2.95 Å
Volume 49.8 Å³ per formula unit, formation energy −48 kcal/mol

TmCoAl
Space group Amm2 (No. 38), 24 atoms in the conventional cell
Cell: a = 8.395 Å, b = 5.319 Å, c = 9.112 Å
Tm ×4 at 0.1993 0.0000 0.3336; neighbours 5 Co at 2.90–3.14 Å, 7 Al at 3.10–3.14 Å, 4 Tm at 3.23–3.35 Å
Tm ×4 at 0.3246 0.0000 0.6698; neighbours 4 Tm at 2.94–3.24 Å, 5 Al at 3.00–3.13 Å, 7 Co at 3.00–3.11 Å
Al ×4 at 0.2701 0.0000 0.9954; neighbours 4 Co at 2.52–2.70 Å, 2 Al at 2.77 Å, 6 Tm at 3.00–3.14 Å
Al ×4 at 0.0000 0.7535 0.5869; neighbours 2 Co at 2.61–2.67 Å, 4 Al at 2.62–2.77 Å, 6 Tm at 3.11–3.14 Å
Co ×2 at 0.0000 0.0000 0.8342; neighbours 6 Al at 2.61–2.70 Å, 6 Tm at 3.11–3.14 Å
Co ×4 at 0.5000 0.2322 0.4107; neighbours 4 Co at 2.47–2.85 Å, 2 Al at 2.52 Å, 6 Tm at 2.90–3.04 Å
Co ×2 at 0.5000 0.0000 0.1727; neighbours 4 Co at 2.50–2.78 Å, 2 Al at 2.52 Å, 6 Tm at 2.92–3.04 Å
Volume 50.9 Å³ per formula unit, formation energy −30 kcal/mol

UCoAl4
Space group P-62m (No. 189), 18 atoms in the conventional cell
Cell: a = 9.133 Å, c = 4.087 Å
U ×3 at 0.0000 0.4077 0.0000; neighbours 3 Co at 2.77–3.72 Å, 13 Al at 2.99–3.26 Å, 6 U at 4.09–4.79 Å
Al ×3 at 0.0000 0.7421 0.0000; neighbours 1 Co at 2.36 Å, 8 Al at 2.78–2.91 Å, 3 U at 3.05–3.26 Å
Al ×3 at 0.0000 0.1680 0.5000; neighbours 2 Co at 2.56 Å, 8 Al at 2.66–2.91 Å, 2 U at 2.99 Å
Al ×6 at 0.2960 0.4799 0.5000; neighbours 2 Co at 2.57 Å, 6 Al at 2.71–2.91 Å, 4 U at 3.13–3.18 Å
Co ×2 at 0.6667 0.3333 0.0000; neighbours 6 Al at 2.57 Å, 3 U at 2.77 Å
Co ×1 at 0.0000 0.0000 0.0000; neighbours 9 Al at 2.36–2.56 Å, 3 U at 3.72 Å
Volume 98.4 Å³ per formula unit, formation energy −54 kcal/mol